# Crystal structures (calculated, machine-learned potential, ±1.5 kcal/mol per atom)

KTe3
Space group P-1 (No. 2), 8 atoms in the conventional cell
Cell: a = 6.562 Å, b = 7.092 Å, c = 7.106 Å, α = 77.27 °, β = 71.69 °, γ = 72.04 °
K ×2; neighbours 9 Te at 3.40–3.74 Å, 2 K at 4.68–4.72 Å
Te ×2; neighbours 2 Te at 2.89 Å, 3 K at 3.40–3.56 Å
Te ×2; neighbours 2 Te at 2.79–2.89 Å, 3 K at 3.57–3.74 Å
Te ×2; neighbours 2 Te at 2.79–2.89 Å, 3 K at 3.56–3.74 Å
Volume 147.9 Å³ per formula unit, formation energy -38 kcal/mol

KTe
Space group P-62m (No. 189), 12 atoms in the conventional cell
Cell: a = 9.417 Å, c = 6.475 Å
K ×3; neighbours 6 Te at 3.55–3.58 Å, 6 K at 4.51 Å
K ×3; neighbours 6 Te at 3.50–3.52 Å, 6 K at 4.51 Å
Te ×2; neighbours 1 Te at 2.78 Å, 6 K at 3.52–3.55 Å
Te ×4; neighbours 1 Te at 2.80 Å, 6 K at 3.50–3.58 Å
Volume 82.9 Å³ per formula unit, formation energy -45 kcal/mol

K2Te3
Space group Pnma (No. 62), 20 atoms in the conventional cell
Cell: a = 15.876 Å, b = 10.000 Å, c = 4.594 Å
K ×8; neighbours 8 Te at 3.47–3.93 Å, 7 K at 4.41–4.73 Å
Te ×4; neighbours 1 Te at 2.81 Å, 6 K at 3.52–3.67 Å
Te ×4; neighbours 1 Te at 2.81 Å, 6 K at 3.47–3.93 Å
Te ×4; neighbours 2 Te at 2.81 Å, 4 K at 3.53–3.71 Å
Volume 182.4 Å³ per formula unit, formation energy -95 kcal/mol

KTe
Space group P6_3/mmc (No. 194), 8 atoms in the conventional cell
Cell: a = 5.527 Å, c = 12.207 Å
K ×2; neighbours 6 Te at 3.59 Å, 6 K at 4.42 Å
K ×2; neighbours 6 Te at 3.48 Å, 6 K at 4.42 Å
Te ×4; neighbours 1 Te at 2.80 Å, 6 K at 3.48–3.59 Å
Volume 80.7 Å³ per formula unit, formation energy -45 kcal/mol

KYTe2
Space group R-3m (No. 166), 12 atoms in the conventional cell
Cell: a = 4.435 Å, c = 24.234 Å
K ×3; neighbours 6 Te at 3.46 Å, 6 K at 4.44 Å, 6 Y at 4.78 Å
Y ×3; neighbours 6 Te at 3.08 Å, 6 Y at 4.44 Å, 6 K at 4.78 Å
Te ×6; neighbours 3 Y at 3.08 Å, 3 K at 3.46 Å
Volume 137.6 Å³ per formula unit, formation energy -153 kcal/mol
Same arrangement of atoms: KLaTe2, CsNdTe2, RbNdTe2

K2ZnTe2
Space group Ibam (No. 72), 20 atoms in the conventional cell
Cell: a = 7.207 Å, b = 13.914 Å, c = 6.876 Å
K ×8; neighbours 2 Zn at 3.47 Å, 6 Te at 3.49–3.74 Å, 7 K at 4.33–4.73 Å
Zn ×4; neighbours 4 Te at 2.69 Å, 4 K at 3.47 Å
Te ×8; neighbours 2 Zn at 2.69 Å, 6 K at 3.49–3.74 Å
Volume 172.4 Å³ per formula unit, formation energy -119 kcal/mol

K4Zr3Te17
Space group P2_1/c (No. 14), 96 atoms in the conventional cell
Cell: a = 10.086 Å, b = 29.922 Å, c = 11.619 Å, β = 114.70 °
K ×4; neighbours 10 Te at 3.45–4.16 Å, 1 Zr at 4.50 Å, 1 K at 4.70 Å
K ×4; neighbours 9 Te at 3.46–4.09 Å, 1 K at 4.70 Å
K ×4; neighbours 9 Te at 3.49–4.12 Å, 1 Zr at 4.22 Å, 1 K at 4.50 Å
K ×4; neighbours 10 Te at 3.46–4.04 Å
Zr ×4; neighbours 9 Te at 2.97–3.07 Å, 2 Zr at 3.90–3.99 Å
Zr ×4; neighbours 8 Te at 2.93–3.00 Å, 2 Zr at 3.90–3.99 Å, 1 K at 4.50 Å
Zr ×4; neighbours 8 Te at 2.92–3.02 Å, 2 Zr at 3.90 Å, 1 K at 4.22 Å
Te ×4; neighbours 2 Te at 2.84–3.10 Å, 2 Zr at 2.93–3.04 Å, 2 K at 3.46–4.12 Å
Te ×4; neighbours 2 Te at 2.84–3.03 Å, 1 Zr at 3.06 Å, 3 K at 3.56–3.86 Å
Te ×4; neighbours 3 Te at 2.89–3.23 Å, 1 Zr at 2.93 Å, 3 K at 3.67–3.88 Å
Te ×4; neighbours 2 Te at 2.81–3.10 Å, 1 Zr at 2.97 Å, 3 K at 3.55–4.03 Å
Te ×4; neighbours 1 Te at 2.81 Å, 2 Zr at 2.96–2.98 Å, 2 K at 3.49–3.80 Å
Te ×4; neighbours 2 Te at 2.90–3.09 Å, 2 Zr at 2.93–3.02 Å, 2 K at 3.51–3.81 Å
Te ×4; neighbours 2 Te at 2.83–3.20 Å, 1 Zr at 3.02 Å, 2 K at 3.52–3.59 Å
Te ×4; neighbours 2 Te at 2.82–3.26 Å, 2 Zr at 2.94–3.06 Å, 2 K at 3.66–4.16 Å
Te ×4; neighbours 1 Te at 2.83 Å, 2 Zr at 2.92–2.97 Å, 2 K at 3.51–4.09 Å
Te ×4; neighbours 1 Te at 2.76 Å, 2 Zr at 2.98–3.03 Å, 1 K at 3.59 Å
Te ×4; neighbours 1 Te at 2.89 Å, 2 Zr at 2.93–3.02 Å, 2 K at 3.55–4.01 Å
Te ×4; neighbours 2 Te at 2.82–2.90 Å, 1 Zr at 3.07 Å, 2 K at 4.04–4.16 Å
Te ×4; neighbours 2 Te at 2.93–3.15 Å, 1 Zr at 2.98 Å, 3 K at 3.63–3.94 Å
Te ×4; neighbours 2 Zr at 2.93–3.01 Å, 2 Te at 2.93–3.03 Å, 2 K at 3.53–3.63 Å
Te ×4; neighbours 2 Te at 2.87–3.26 Å, 1 Zr at 2.98 Å, 3 K at 3.63–3.97 Å
Te ×4; neighbours 3 Te at 2.76–3.23 Å, 2 K at 3.46 Å
Te ×4; neighbours 2 Te at 2.87–3.15 Å, 2 Zr at 2.99–3.00 Å, 2 K at 3.45–3.56 Å
Volume 796.4 Å³ per formula unit, formation energy -426 kcal/mol

K3Th
Space group Immm (No. 71), 8 atoms in the conventional cell
Cell: a = 5.681 Å, b = 5.718 Å, c = 12.865 Å
K ×4; neighbours 8 K at 4.03–4.30 Å, 4 Th at 4.29 Å
K ×2; neighbours 4 Th at 4.03 Å, 8 K at 4.29 Å
Th ×2; neighbours 12 K at 4.03–4.30 Å
Volume 209.0 Å³ per formula unit, formation energy 83 kcal/mol